# Ternary selenides from Ga2Se3 and selenides of the 3d metals (computed, ±5 kcal/mol)

element,reaction,energy per formula unit of product (kcal/mol),change in volume (%)
Mn,MnSe + Ga2Se3 -> MnGa2Se4,-4,6.7
Fe,FeSe + Ga2Se3 -> Ga2FeSe4,-5,3.4
Zn,ZnSe + Ga2Se3 -> ZnGa2Se4,-5,-1.0

# Ternary selenides from BaSe and selenides of group 13 (±0.2 eV)

{"element": "Al", "reaction": "Al2Se3 + BaSe ⟶ BaAl2Se4", "energy per formula unit of product (eV)": "-0.89"}
{"element": "Ga", "reaction": "Ga2Se3 + BaSe ⟶ BaGa2Se4", "energy per formula unit of product (eV)": "-0.68"}
{"element": "In", "reaction": "In2Se3 + BaSe ⟶ BaIn2Se4", "energy per formula unit of product (eV)": "-0.65"}